Crystal structure (computed, machine-learned potential, ±0.03 eV per atom)

TlMo3O9
Space group C2/m (No. 12), 52 atoms in the conventional cell
Cell: a = 14.450 Å, b = 7.715 Å, c = 6.390 Å, β = 93.17 °
Tl ×4 at 0.3136 0.0000 0.6769; neighbours 6 O at 2.63–2.88 Å
Mo ×4 at 0.1197 0.0000 0.1418; neighbours 6 O at 1.70–2.36 Å
Mo ×8 at 0.0584 0.7393 0.7696; neighbours 6 O at 1.68–2.26 Å
O ×4 at 0.5000 0.2409 0.5000; neighbours 2 Mo at 1.88 Å
O ×4 at 0.2228 0.0000 0.0231; neighbours 1 Mo at 1.71 Å, 1 Tl at 2.63 Å
O ×4 at 0.1484 0.0000 0.4033; neighbours 1 Mo at 1.70 Å, 1 Tl at 2.88 Å
O ×4 at 0.0397 0.5000 0.7935; neighbours 2 Mo at 1.87 Å
O ×4 at 0.0376 0.0000 0.8112; neighbours 4 Mo at 2.05–2.36 Å
O ×8 at 0.1706 0.7440 0.7125; neighbours 1 Mo at 1.68 Å, 1 Tl at 2.88 Å
O ×8 at 0.0817 0.7612 0.0918; neighbours 3 Mo at 1.94–2.26 Å, 1 Tl at 2.88 Å
Volume 177.8 Å³ per formula unit, formation energy -24.45 eV per formula unit